Crystal structures (computed, machine-learned potential, ±3 kJ/mol per atom)

FeMo2S4
Space group C2/c (No. 15), 56 atoms in the conventional cell
Cell: a = 11.779 Å, b = 6.516 Å, c = 13.010 Å, β = 114.17 °
Fe ×8; neighbours 6 S at 2.43–2.51 Å
Mo ×8; neighbours 6 S at 2.36–2.56 Å, 2 Mo at 2.73–2.83 Å
Mo ×8; neighbours 6 S at 2.36–2.57 Å, 1 Mo at 2.83 Å
S ×8; neighbours 3 Mo at 2.36–2.39 Å, 1 Fe at 2.43 Å
S ×8; neighbours 2 Fe at 2.51 Å, 3 Mo at 2.55 Å
S ×8; neighbours 3 Mo at 2.46–2.57 Å, 2 Fe at 2.48 Å
S ×8; neighbours 3 Mo at 2.37–2.43 Å, 1 Fe at 2.44 Å
Volume 113.9 Å³ per formula unit, formation energy -508 kJ/mol

---

FeMo3S4
Space group P-1 (No. 2), 16 atoms in the conventional cell
Cell: a = 6.444 Å, b = 6.468 Å, c = 6.482 Å, α = 97.79 °, β = 90.78 °, γ = 96.29 °
Fe ×2; neighbours 5 S at 2.37–2.58 Å, 1 Fe at 2.49 Å
Mo ×2; neighbours 5 S at 2.43–2.49 Å, 4 Mo at 2.64–2.69 Å
Mo ×2; neighbours 5 S at 2.38–2.55 Å, 4 Mo at 2.64–2.70 Å
Mo ×2; neighbours 5 S at 2.40–2.62 Å, 4 Mo at 2.65–2.70 Å
S ×2; neighbours 4 Mo at 2.44–2.62 Å, 1 Fe at 2.58 Å
S ×2; neighbours 2 Fe at 2.37–2.46 Å, 3 Mo at 2.43–2.52 Å
S ×2; neighbours 4 Mo at 2.40–2.55 Å, 1 Fe at 2.57 Å
S ×2; neighbours 4 Mo at 2.38–2.49 Å, 1 Fe at 2.38 Å
Volume 133.0 Å³ per formula unit, formation energy -520 kJ/mol

### FeMo6Se8
Space group P-1 (No. 2), 30 atoms in the conventional cell
Cell: a = 6.709 Å, b = 9.453 Å, c = 9.622 Å, α = 89.51 °, β = 89.79 °, γ = 83.14 °
Fe ×2 at 0.0998 0.2355 0.7331
Mo ×2 at 0.4543 0.3245 0.9045
Mo ×2 at 0.7631 0.4782 0.9310
Mo ×2 at 0.4169 0.6117 0.8427
Mo ×2 at 0.5843 0.8910 0.6566
Mo ×2 at 0.4672 0.8246 0.4041
Mo ×2 at 0.2302 0.0173 0.5659
Se ×2 at 0.7908 0.2123 0.9943
Se ×2 at 0.1207 0.4710 0.8171
Se ×2 at 0.6243 0.4269 0.6899
Se ×2 at 0.7301 0.7448 0.8785
Se ×2 at 0.2757 0.7544 0.6184
Se ×2 at 0.3744 0.0644 0.8186
Se ×2 at 0.8047 0.7103 0.5056
Se ×2 at 0.8701 0.0485 0.6849
Volume 302.9 Å³ per formula unit, formation energy −783 kJ/mol

---

### FeMo6Se8
Space group P1 (No. 1), 15 atoms in the conventional cell
Cell: a = 6.713 Å, b = 6.719 Å, c = 6.779 Å, α = 93.78 °, β = 90.92 °, γ = 94.76 °
Fe ×1 at 0.4989 0.8901 0.9607
Mo ×1 at 0.4491 0.7700 0.5846
Mo ×1 at 0.5456 0.2372 0.4162
Mo ×1 at 0.7653 0.5850 0.4498
Mo ×1 at 0.2304 0.4164 0.5451
Mo ×1 at 0.5779 0.4629 0.7721
Mo ×1 at 0.4197 0.5440 0.2314
Se ×1 at 0.8631 0.2741 0.6266
Se ×1 at 0.1340 0.7312 0.3734
Se ×1 at 0.2443 0.6160 0.8836
Se ×1 at 0.7368 0.3739 0.1213
Se ×1 at 0.7941 0.7990 0.7821
Se ×1 at 0.2182 0.2074 0.2151
Se ×1 at 0.6499 0.8834 0.2826
Se ×1 at 0.3603 0.1274 0.7347
Volume 304.0 Å³ per formula unit, formation energy −783 kJ/mol